Crystal structures (calculated, machine-learned potential, ±0.03 eV/atom)

BiSbSe3
Space group Pnma (No. 62), 20 atoms in the conventional cell
Cell: a = 11.684 Å, b = 4.025 Å, c = 11.585 Å
Bi ×4 at 0.0130 0.7500 0.1684; neighbours 7 Se at 2.77–3.52 Å
Sb ×4 at 0.1498 0.2500 0.4574; neighbours 5 Se at 2.59–3.02 Å
Se ×4 at 0.1310 0.2500 0.0555; neighbours 3 Bi at 2.77–3.09 Å
Se ×4 at 0.2127 0.7500 0.3062; neighbours 2 Sb at 2.77 Å, 2 Bi at 2.83–3.52 Å
Se ×4 at 0.0556 0.7500 0.6274; neighbours 3 Sb at 2.59–3.02 Å, 2 Bi at 3.21 Å
Volume 136.2 Å³ per formula unit, formation energy -0.290 eV/atom

---

Bi2Sb2Te3Se3
Space group R3m (No. 160), 30 atoms in the conventional cell
Cell: a = 4.183 Å, c = 58.843 Å
Bi ×3 at 0.0000 0.0000 0.2003; neighbours 6 Se at 2.87–3.07 Å
Bi ×3 at 0.6667 0.3333 0.0294; neighbours 3 Te at 3.03 Å, 3 Se at 3.07 Å
Sb ×3 at 0.0000 0.0000 0.3005; neighbours 3 Te at 2.97 Å, 3 Se at 3.00 Å
Sb ×3 at 0.6667 0.3333 0.1381; neighbours 3 Te at 2.97 Å, 3 Se at 2.99 Å
Te ×3 at 0.3333 0.6667 0.0604; neighbours 3 Bi at 3.03 Å
Te ×3 at 0.3333 0.6667 0.2712; neighbours 3 Sb at 2.97 Å
Te ×3 at 0.0000 0.0000 0.1087; neighbours 3 Sb at 2.97 Å
Se ×3 at 0.6667 0.3333 0.3306; neighbours 3 Sb at 3.00 Å, 3 Bi at 3.07 Å
Se ×3 at 0.3333 0.6667 0.1681; neighbours 3 Sb at 2.99 Å, 3 Bi at 3.07 Å
Se ×3 at 0.6667 0.3333 0.2266; neighbours 3 Bi at 2.87 Å
Volume 297.2 Å³ per formula unit, formation energy -0.228 eV/atom


BaSrBiSbO6 polymorphs (±7 meV/atom)

1) R3, 150.1 Å³ per formula unit, energy above the lowest 3 meV/atom
   Ba: 12 O at 2.66–3.36 Å
   Sr: 9 O at 2.55–3.19 Å
   Bi: 6 O at 2.28–2.34 Å
   Sb: 6 O at 1.98 Å
   O: 1 Sb at 1.98 Å, 1 Bi at 2.28–2.34 Å, 1 to 2 Sr at 2.55–3.19 Å, 2 Ba at 2.66–3.36 Å
2) P-1, 149.8 Å³ per formula unit, energy above the lowest 0 meV/atom
   Ba: 12 O at 2.67–3.59 Å
   Sr: 8 O at 2.54–3.12 Å
   Bi: 6 O at 2.30–2.33 Å
   Sb: 6 O at 1.98–2.00 Å
   O: 1 Sb at 1.98–2.00 Å, 1 Bi at 2.30–2.33 Å, 2 Ba at 2.67–3.59 Å, 1 to 2 Sr at 2.54–3.12 Å
3) P222, 150.2 Å³ per formula unit, energy above the lowest 3 meV/atom
   Ba: 12 O at 2.72–3.49 Å
   Sr: 8 to 12 O at 2.51–3.37 Å
   Bi: 6 O at 2.22–2.40 Å
   Sb: 6 O at 1.98–2.00 Å
   O: 1 Sb at 1.98–2.00 Å, 1 Bi at 2.22–2.40 Å, 1 to 3 Sr at 2.51–3.37 Å, 1 to 3 Ba at 2.72–3.49 Å
4) F-43m, 152.1 Å³ per formula unit, energy above the lowest 44 meV/atom
   Ba: 12 O at 3.00 Å
   Sr: 12 O at 3.00 Å
   Bi: 6 O at 2.26 Å
   Sb: 6 O at 1.97 Å
   O: 1 Sb at 1.97 Å, 1 Bi at 2.26 Å, 2 Ba at 3.00 Å, 2 Sr at 3.00 Å


Mg14BiSb polymorphs (±10 kJ/mol)

1) Amm2, 373.1 Å³ per formula unit, relative energy 49.2 kJ/mol; a = 10.350 Å, b = 6.596 Å, c = 10.929 Å
   Mg: 8 to 12 Mg at 3.15–3.34 Å, 0 to 2 Sb at 3.15–3.24 Å, 0 to 2 Bi at 3.18–3.24 Å
   Bi: 10 Mg at 3.18–3.24 Å, 2 Sb at 3.30 Å
   Sb: 10 Mg at 3.15–3.24 Å, 2 Bi at 3.30 Å

2) P-6m2, 367.3 Å³ per formula unit, relative energy 0.0 kJ/mol; a = 6.359 Å, c = 10.488 Å
   Mg: 10 to 12 Mg at 3.11–3.25 Å, 0 to 2 Sb at 3.18–3.20 Å, 0 to 2 Bi at 3.18–3.25 Å
   Bi: 12 Mg at 3.18–3.25 Å
   Sb: 12 Mg at 3.18–3.20 Å


MgBiSbO5 polymorphs (±5 kJ/mol)

1) Pbca, 100.3 Å³ per formula unit, relative energy 0.0 kJ/mol
   Mg: 6 O at 1.99–2.33 Å
   Bi: 5 O at 2.14–2.54 Å
   Sb: 6 O at 1.92–2.03 Å
   O: 1 Sb at 1.96 Å, 2 Bi at 2.16–2.43 Å
   O: 2 Sb at 1.98–2.02 Å, 1 Mg at 2.11 Å
   O: 2 Mg at 2.07–2.17 Å, 2 Bi at 2.14–2.17 Å
   O: 2 Sb at 2.02 Å, 2 Mg at 2.14–2.33 Å
   O: 1 Sb at 1.92 Å, 1 Mg at 1.99 Å, 1 Bi at 2.54 Å

2) P2_1/c, 118.9 Å³ per formula unit, relative energy 84.3 kJ/mol
   Mg: 6 O at 1.99–2.17 Å
   Bi: 6 O at 2.13–2.77 Å
   Sb: 4 O at 1.86–1.88 Å
   O: 1 Sb at 1.87 Å, 1 Mg at 2.15 Å, 1 Bi at 2.40 Å
   O: 1 Sb at 1.87 Å, 1 Mg at 2.09 Å, 1 Bi at 2.34 Å
   O: 1 Sb at 1.86 Å, 1 Mg at 1.99 Å, 1 Bi at 2.77 Å
   O: 2 Mg at 2.11–2.17 Å, 2 Bi at 2.13–2.21 Å
   O: 1 Sb at 1.88 Å, 1 Mg at 2.07 Å, 1 Bi at 2.40 Å


MgBi2Sb2O8 polymorphs (±2 kcal/mol)

A) P1, 195.6 Å³ per formula unit, energy above the lowest 4.4 kcal/mol
   Mg: 5 O at 2.03–2.15 Å
   Bi: 5 to 6 O at 2.07–2.69 Å
   Sb: 4 to 6 O at 1.95–2.14 Å
   O: 1 to 2 Sb at 1.95–2.14 Å, 0 to 2 Bi at 2.07–2.69 Å, 0 to 1 Mg at 2.03–2.15 Å
B) P1, 186.6 Å³ per formula unit, energy above the lowest 0.0 kcal/mol
   Mg: 5 O at 2.03–2.22 Å
   Bi: 5 to 6 O at 2.07–2.90 Å
   Sb: 3 to 6 O at 1.92–2.05 Å
   O: 1 to 2 Sb at 1.92–2.05 Å, 1 to 2 Bi at 2.07–2.90 Å, 0 to 1 Mg at 2.03–2.22 Å


Crystal structures (±1.2 kcal/mol per atom)

SrCrBiSbO6
Space group F-43m (No. 216), 40 atoms in the conventional cell
Cell: a = 7.895 Å
Sr ×4 at 0.0000 0.0000 0.5000
Cr ×4 at 0.7500 0.7500 0.7500
Bi ×4 at 0.0000 0.0000 0.0000
Sb ×4 at 0.7500 0.2500 0.7500
O ×24 at 0.5012 0.2500 0.7500
Volume 123.0 Å³ per formula unit, formation energy -444 kcal/mol
Same arrangement of atoms: NaCaTbWO6, KLaPrSbO6, CaInHfNbO6, KCaTbWO6

TmMoClO4
Space group C2/m (No. 12), 28 atoms in the conventional cell
Cell: a = 10.099 Å, b = 7.161 Å, c = 6.765 Å, β = 107.21 °
Tm ×4 at 0.2793 0.5000 0.3903
Mo ×4 at 0.8626 0.5000 0.2312
Cl ×4 at 0.4906 0.5000 0.7363
O ×4 at 0.2051 0.5000 0.0363
O ×8 at 0.2007 0.3090 0.6529
O ×4 at 0.9565 0.5000 0.7003
Volume 116.8 Å³ per formula unit, formation energy -429 kcal/mol

LiMg3
Space group Pmm2 (No. 25), 4 atoms in the conventional cell
Cell: a = 3.167 Å, b = 5.038 Å, c = 5.476 Å
Li ×1 at 0.0000 0.5000 0.1667
Mg ×1 at 0.5000 0.5000 0.6666
Mg ×1 at 0.5000 0.0000 0.3294
Mg ×1 at 0.0000 0.0000 0.8374
Volume 87.4 Å³ per formula unit, formation energy -2 kcal/mol